## Li2J2S3O12 in Pbcn (No. 60): J = V, Mn, Fe, Co and Ni (computed, ±0.7 kcal/mol per atom)

| compound | a (Å) | b (Å) | c (Å) | J–O distance (Å) | formation energy (kcal/mol) |
| --- | --- | --- | --- | --- | --- |
| Li2V2S3O12 | 12.270 | 8.585 | 8.812 | 2.08 | −859 |
| Li2Mn2S3O12 | 12.405 | 8.654 | 8.863 | 2.09 | −868 |
| Li2Fe2S3O12 | 12.266 | 8.594 | 8.724 | 2.03 | −794 |
| Li2Co2S3O12 | 12.145 | 8.533 | 8.697 | 2.02 | −774 |
| Li2Ni2S3O12 | 12.023 | 8.482 | 8.619 | 2.00 | −766 |

* * *

## Li2M2SnO6 in Cmce (No. 64): M = Cr, Mn, Co and Ni (±3 kJ/mol per atom)

compound: Li2Cr2SnO6, Li2Mn2SnO6, Li2Co2SnO6, Li2Ni2SnO6
a (Å): 9.019, 8.816, 8.769, 8.679
b (Å): 5.157, 5.448, 5.026, 5.231
c (Å): 10.005, 10.085, 9.844, 9.920
volume per formula unit (Å³): 116.3, 121.1, 108.5, 112.6
M–O distance (Å): 1.97, 1.92, 1.91, 1.89
formation energy from the elements (kJ/mol): −2327, −2190, −1839, −1708

* * *

## Li2Co3AO8 in R-3m (No. 166): A = Ti, Cr, Mn, Fe and Ni (±0.03 eV per atom)

| compound | a (Å) | c (Å) | formation energy from the elements (eV per formula unit) |
| --- | --- | --- | --- |
| Li2Co3TiO8 | 5.685 | 13.878 | -26.93 |
| Li2Co3CrO8 | 5.654 | 13.752 | -23.38 |
| Li2Co3MnO8 | 5.640 | 13.777 | -23.36 |
| Li2Co3FeO8 | 5.643 | 13.711 | -21.59 |
| Li2Co3NiO8 | 5.610 | 13.765 | -20.46 |